Relaxed crystal structures (computed, ±0.03 eV per atom)

Li2Co4OF8
Space group P1 (No. 1), 60 atoms in the conventional cell
Cell: a = 5.228 Å, b = 8.913 Å, c = 14.104 Å, α = 90.20 °, β = 90.31 °, γ = 90.14 °
Li ×1 at 0.9949 0.9978 0.8429; neighbours 5 F at 1.91–2.17 Å, 1 O at 2.25 Å
Li ×1 at 0.9876 0.0036 0.6368; neighbours 4 F at 1.88–2.21 Å, 1 O at 1.97 Å
Li ×1 at 0.5216 0.4857 0.3457; neighbours 5 F at 1.82–2.30 Å, 1 O at 1.93 Å
Li ×1 at 0.5189 0.5428 0.1708; neighbours 3 F at 1.80–2.12 Å, 1 O at 1.90 Å
Li ×1 at 0.5266 0.5115 0.6457; neighbours 4 F at 1.89–2.32 Å, 1 O at 1.89 Å
Li ×1 at 0.4880 0.4693 0.8406; neighbours 6 F at 1.86–2.29 Å
Li ×1 at 0.9941 0.0352 0.3469; neighbours 6 F at 1.87–2.27 Å
Li ×1 at 0.0093 0.9792 0.1521; neighbours 6 F at 1.88–2.29 Å
Co ×1 at 0.9767 0.3332 0.6830; neighbours 2 O at 1.97–2.18 Å, 4 F at 2.03–2.19 Å
Co ×1 at 0.9778 0.6560 0.8204; neighbours 5 F at 1.98–2.15 Å, 1 O at 2.07 Å
Co ×1 at 0.0252 0.6439 0.5422; neighbours 1 O at 1.85 Å, 3 F at 1.95–2.06 Å
Co ×1 at 0.0152 0.3263 0.9895; neighbours 6 F at 1.97–2.13 Å
Co ×1 at 0.4977 0.1741 0.4927; neighbours 5 F at 1.96–2.17 Å, 1 O at 2.02 Å
Co ×1 at 0.5003 0.8273 0.0052; neighbours 5 F at 1.96–2.17 Å, 1 O at 2.04 Å
Co ×1 at 0.5006 0.8462 0.3085; neighbours 6 F at 1.97–2.13 Å
Co ×1 at 0.5150 0.1694 0.1794; neighbours 6 F at 1.98–2.11 Å
Co ×1 at 0.5105 0.8237 0.8135; neighbours 5 F at 1.98–2.30 Å, 1 O at 2.02 Å
Co ×1 at 0.5103 0.1577 0.6833; neighbours 5 F at 1.99–2.23 Å, 1 O at 2.00 Å
Co ×1 at 0.5206 0.1591 0.9772; neighbours 6 F at 1.94–2.15 Å
Co ×1 at 0.5190 0.8390 0.5098; neighbours 6 F at 1.95–2.20 Å
Co ×1 at 0.9713 0.6722 0.0104; neighbours 5 F at 1.99–2.17 Å, 1 O at 2.05 Å
Co ×1 at 0.9619 0.3318 0.4965; neighbours 2 O at 1.95–2.11 Å, 4 F at 2.01–2.28 Å
Co ×1 at 0.9907 0.6665 0.3215; neighbours 1 O at 1.88 Å, 5 F at 2.03–2.19 Å
Co ×1 at 0.9976 0.3749 0.2051; neighbours 1 O at 1.82 Å, 3 F at 1.97–2.11 Å
O ×1 at 0.8506 0.4797 0.5900; neighbours 3 Co at 1.85–1.97 Å, 1 Li at 1.89 Å
O ×1 at 0.7881 0.1742 0.5873; neighbours 1 Li at 1.97 Å, 4 Co at 2.00–2.18 Å
O ×1 at 0.7934 0.8030 0.9111; neighbours 4 Co at 2.02–2.07 Å, 1 Li at 2.25 Å
O ×1 at 0.7966 0.5202 0.2571; neighbours 2 Co at 1.82–1.88 Å, 2 Li at 1.90–1.93 Å
F ×1 at 0.8673 0.1656 0.2353; neighbours 2 Co at 2.00–2.03 Å, 2 Li at 2.07–2.17 Å
F ×1 at 0.8553 0.8640 0.2589; neighbours 2 Co at 1.99–2.09 Å, 2 Li at 2.00–2.09 Å
F ×1 at 0.8597 0.8333 0.5729; neighbours 1 Li at 1.88 Å, 2 Co at 1.95–1.99 Å
F ×1 at 0.8601 0.1572 0.9184; neighbours 1 Li at 1.91 Å, 2 Co at 1.96 Å
F ×1 at 0.8392 0.4955 0.9204; neighbours 3 Co at 2.02–2.14 Å, 1 Li at 2.16 Å
F ×1 at 0.6934 0.9880 0.7482; neighbours 2 Co at 1.98–2.01 Å, 2 Li at 2.06–2.21 Å
F ×1 at 0.6927 0.3081 0.0778; neighbours 3 Co at 2.11–2.13 Å
F ×1 at 0.6635 0.6967 0.4093; neighbours 3 Co at 2.05–2.13 Å, 1 Li at 2.21 Å
F ×1 at 0.6421 0.9970 0.4108; neighbours 1 Li at 2.08 Å, 3 Co at 2.09 Å
F ×1 at 0.6508 0.0097 0.0818; neighbours 3 Co at 2.10 Å, 1 Li at 2.13 Å
F ×1 at 0.6516 0.3281 0.4123; neighbours 1 Li at 1.82 Å, 2 Co at 1.96–2.01 Å
F ×1 at 0.6503 0.6721 0.0857; neighbours 1 Li at 1.80 Å, 2 Co at 1.96–1.99 Å
F ×1 at 0.6429 0.3323 0.7565; neighbours 2 Li at 1.89–2.32 Å, 2 Co at 1.99–2.03 Å
F ×1 at 0.6359 0.6325 0.7555; neighbours 2 Li at 1.97–2.04 Å, 2 Co at 2.00 Å
F ×1 at 0.3336 0.6659 0.2550; neighbours 2 Li at 1.89–2.28 Å, 2 Co at 1.97–2.03 Å
F ×1 at 0.3626 0.3508 0.2376; neighbours 2 Co at 1.97 Å, 2 Li at 2.11 Å
F ×1 at 0.3741 0.6781 0.5861; neighbours 1 Li at 1.89 Å, 2 Co at 1.95 Å
F ×1 at 0.3420 0.3275 0.9203; neighbours 1 Li at 1.86 Å, 2 Co at 1.94–1.97 Å
F ×1 at 0.3429 0.0040 0.5796; neighbours 3 Co at 2.00–2.18 Å, 1 Li at 2.03 Å
F ×1 at 0.3523 0.9870 0.9112; neighbours 3 Co at 1.99–2.17 Å, 1 Li at 2.10 Å
F ×1 at 0.3149 0.3258 0.5917; neighbours 1 Li at 2.13 Å, 4 Co at 2.17–2.28 Å
F ×1 at 0.2974 0.6674 0.9162; neighbours 4 Co at 2.15–2.30 Å, 1 Li at 2.29 Å
F ×1 at 0.3148 0.0112 0.2441; neighbours 2 Co at 1.98 Å, 2 Li at 2.07–2.23 Å
F ×1 at 0.1722 0.4908 0.7600; neighbours 2 Co at 1.98–2.04 Å, 1 Li at 2.01 Å
F ×1 at 0.2152 0.1734 0.0785; neighbours 3 Co at 2.11–2.15 Å, 1 Li at 2.29 Å
F ×1 at 0.2012 0.8323 0.4065; neighbours 3 Co at 2.10–2.20 Å, 1 Li at 2.27 Å
F ×1 at 0.1258 0.4885 0.0830; neighbours 3 Co at 2.03–2.11 Å
F ×1 at 0.1440 0.5247 0.4249; neighbours 3 Co at 2.06–2.21 Å, 1 Li at 2.30 Å
F ×1 at 0.1601 0.1785 0.4230; neighbours 1 Li at 1.87 Å, 2 Co at 2.01 Å
F ×1 at 0.1682 0.8330 0.0763; neighbours 1 Li at 1.88 Å, 2 Co at 1.99–2.01 Å
F ×1 at 0.1553 0.1457 0.7361; neighbours 2 Co at 2.01–2.06 Å, 2 Li at 2.07–2.17 Å
F ×1 at 0.1586 0.8321 0.7608; neighbours 2 Co at 1.98–2.02 Å, 1 Li at 2.06 Å
Volume 164.3 Å³ per formula unit, formation energy -34.45 eV per formula unit

LiCo5O7F
Space group R3m (No. 160), 42 atoms in the conventional cell
Cell: a = 5.686 Å, c = 13.824 Å
Li ×3 at 0.3333 0.6667 0.6746; neighbours 3 O at 1.90 Å, 1 F at 1.93 Å
Co ×3 at 0.3333 0.6667 0.9125; neighbours 4 O at 1.92–1.96 Å
Co ×9 at 0.4981 0.9961 0.1223; neighbours 5 O at 1.88–1.90 Å, 1 F at 1.99 Å
Co ×3 at 0.3333 0.6667 0.2926; neighbours 6 O at 1.89–1.91 Å
O ×3 at 0.3333 0.6667 0.0542; neighbours 4 Co at 1.88–1.96 Å
O ×9 at 0.1854 0.8146 0.2027; neighbours 4 Co at 1.90–1.92 Å
O ×9 at 0.0370 0.5185 0.3796; neighbours 3 Co at 1.89 Å, 1 Li at 1.90 Å
F ×3 at 0.3333 0.6667 0.5351; neighbours 1 Li at 1.93 Å, 3 Co at 1.99 Å
Volume 129.0 Å³ per formula unit, formation energy -21.38 eV per formula unit

Li6CoOF6
Space group I4/mmm (No. 139), 28 atoms in the conventional cell
Cell: a = 2.853 Å, c = 28.357 Å
Li ×4 at 0.5000 0.5000 0.0755; neighbours 5 F at 2.00–2.02 Å, 1 O at 2.14 Å
Li ×4 at 0.5000 0.5000 0.3536; neighbours 6 F at 1.96–2.02 Å
Li ×4 at 0.0000 0.0000 0.2847; neighbours 6 F at 1.96–2.02 Å
Co ×2 at 0.5000 0.5000 0.5000; neighbours 4 O at 2.02 Å, 2 F at 2.19 Å
O ×2 at 0.0000 0.0000 0.5000; neighbours 4 Co at 2.02 Å, 2 Li at 2.14 Å
F ×4 at 0.0000 0.0000 0.0773; neighbours 5 Li at 1.96–2.02 Å, 1 Co at 2.19 Å
F ×4 at 0.0000 0.0000 0.3540; neighbours 6 Li at 1.97–2.02 Å
F ×4 at 0.5000 0.5000 0.2846; neighbours 6 Li at 1.96–2.02 Å
Volume 115.4 Å³ per formula unit, formation energy -40.54 eV per formula unit
Same arrangement of atoms: Li6NiOF6